Crystal structure (calculated, ±0.03 eV/atom)

Li3V4S8
Space group R3m (No. 160), 45 atoms in the conventional cell
Cell: a = 6.665 Å, c = 19.519 Å
Li ×9 at 0.5103 0.0205 0.1451; neighbours 4 S at 2.34–2.42 Å
V ×3 at 0.6667 0.3333 0.3316; neighbours 6 S at 2.35–2.43 Å
V ×9 at 0.1442 0.8558 0.3312; neighbours 6 S at 2.31–2.53 Å
S ×3 at 0.6667 0.3333 0.0634; neighbours 3 Li at 2.41 Å, 3 V at 2.53 Å
S ×9 at 0.6677 0.8338 0.0746; neighbours 3 V at 2.35–2.43 Å, 2 Li at 2.42 Å
S ×9 at 0.4972 0.5028 0.2647; neighbours 1 Li at 2.34 Å, 3 V at 2.35–2.43 Å
S ×3 at 0.0000 0.0000 0.2492; neighbours 3 V at 2.31 Å
Volume 250.4 Å³ per formula unit, formation energy -1.179 eV/atom